Q4PdCd, Q = La, Ce, Pr, Nd, Sm, Tb, Dy, Ho, Er, Tm and Lu, space group F-43m (No. 216) (computed, ±5 kJ/mol per atom)

compound  a (Å)   energy of formation (kJ/mol)
La4PdCd   14.316  -221
Ce4PdCd   14.072  -218
Pr4PdCd   13.986  -237
Nd4PdCd   13.910  -240
Sm4PdCd   13.797  -249
Tb4PdCd   13.622  -259
Dy4PdCd   13.544  -265
Ho4PdCd   13.489  -271
Er4PdCd   13.440  -274
Tm4PdCd   13.404  -274
Lu4PdCd   13.299  -272


Crystal structures

NaPdCd2
Space group Fm-3m (No. 225), 16 atoms in the conventional cell
Cell: a = 6.659 Å
Na ×4 at 0.0000 0.0000 0.5000
Cd ×8 at 0.2500 0.2500 0.7500
Pd ×4 at 0.5000 0.5000 0.0000
Volume 73.8 Å³ per formula unit, formation energy -86 kJ/mol
Same arrangement of atoms: RhCuZn2, LiAu2In, Sc2OsAu, Er2RuAu

---

AgN
Space group Fm-3m (No. 225), 8 atoms in the conventional cell
Cell: a = 4.554 Å
Ag ×4 at 0.0000 0.0000 0.0000
N ×4 at 0.0000 0.0000 0.5000
Volume 23.6 Å³ per formula unit, formation energy 338 kJ/mol
Same arrangement of atoms: NaI, CdTe, NiCl, GaN


Crystal structure

### Pd2CdIn
Space group Fm-3m (No. 225), 16 atoms in the conventional cell
Cell: a = 6.417 Å
Cd ×4; neighbours 8 Pd at 2.78 Å, 6 In at 3.21 Å
In ×4; neighbours 8 Pd at 2.78 Å, 6 Cd at 3.21 Å
Pd ×8; neighbours 4 In at 2.78 Å, 4 Cd at 2.78 Å, 6 Pd at 3.21 Å
Volume 66.1 Å³ per formula unit, formation energy -240 kJ/mol


Crystal structure (±0.05 eV per atom)

### CePd5Ge3
Space group Pnma (No. 62), 36 atoms in the conventional cell
Cell: a = 20.074 Å, b = 4.093 Å, c = 7.219 Å
Ce ×4 at 0.8564 0.2500 0.3775; neighbours 6 Ge at 3.12–3.15 Å, 12 Pd at 3.19–3.80 Å, 2 Ce at 4.09 Å
Ge ×4 at 0.7388 0.7500 0.3766; neighbours 7 Pd at 2.47–2.62 Å, 2 Ce at 3.12 Å
Ge ×4 at 0.5762 0.2500 0.1504; neighbours 7 Pd at 2.46–2.65 Å, 2 Ce at 3.15 Å
Ge ×4 at 0.0859 0.2500 0.9076; neighbours 7 Pd at 2.42–2.73 Å, 2 Ce at 3.13 Å
Pd ×4 at 0.9859 0.2500 0.1200; neighbours 4 Ge at 2.46–2.53 Å, 7 Pd at 2.74–3.32 Å, 1 Ce at 3.20 Å
Pd ×4 at 0.3000 0.7500 0.8215; neighbours 4 Ge at 2.49–2.62 Å, 5 Pd at 2.84–2.95 Å, 3 Ce at 3.19–3.45 Å
Pd ×4 at 0.3842 0.2500 0.6437; neighbours 5 Ge at 2.47–2.73 Å, 8 Pd at 2.79–3.32 Å, 2 Ce at 3.50–3.80 Å
Pd ×4 at 0.4954 0.7500 0.1291; neighbours 4 Ge at 2.48–2.62 Å, 5 Pd at 2.74–2.92 Å, 3 Ce at 3.46–3.49 Å
Pd ×4 at 0.2938 0.7500 0.4290; neighbours 4 Ge at 2.42–2.57 Å, 5 Pd at 2.84–3.14 Å, 3 Ce at 3.27–3.32 Å
Volume 148.3 Å³ per formula unit, formation energy -7.22 eV per formula unit


Polymorphs of Ce3Pd20Si6 (±7 meV/atom)

1) Fm-3m, 471.9 Å³ per formula unit, relative energy 228 meV/atom; a = 12.359 Å
   Ce: 8 to 16 Pd at 2.63–3.36 Å, 0 to 6 Si at 3.13 Å
   Si: 8 Pd at 2.33–2.69 Å, 1 Ce at 3.13 Å
   Pd: 2 to 3 Si at 2.33–2.69 Å, 9 Pd at 2.65–3.05 Å, 2 Ce at 2.63–3.36 Å
2) P-1, 466.8 Å³ per formula unit, relative energy 137 meV/atom; a = 5.528 Å, b = 8.024 Å, c = 10.900 Å, α = 99.1 °, β = 95.5 °, γ = 99.7 °
   Ce: 14 to 15 Pd at 2.86–4.13 Å, 4 Si at 3.24–3.74 Å, 1 to 2 Ce at 4.39 Å
   Si: 6 to 8 Pd at 2.29–2.66 Å, 0 to 3 Ce at 3.24–3.74 Å
   Pd: 1 to 3 Si at 2.29–2.66 Å, 6 to 9 Pd at 2.64–3.26 Å, 1 to 3 Ce at 2.86–4.13 Å
3) Fm-3m, 455.2 Å³ per formula unit, relative energy 0 meV/atom; a = 12.211 Å
   Ce: 12 to 16 Pd at 2.85–3.33 Å, 0 to 6 Si at 3.27 Å
   Si: 8 Pd at 2.41–2.45 Å, 1 Ce at 3.27 Å
   Pd: 2 to 3 Si at 2.41–2.45 Å, 9 Pd at 2.64–3.02 Å, 1 to 3 Ce at 2.85–3.33 Å


Crystal structure (±0.05 eV per atom)

CePd5Al2
Space group I4/mmm (No. 139), 16 atoms in the conventional cell
Cell: a = 4.162 Å, c = 14.698 Å
Ce ×2; neighbours 12 Pd at 2.94–2.99 Å, 2 Al at 3.73 Å, 4 Ce at 4.16 Å
Al ×4; neighbours 8 Pd at 2.54–2.61 Å, 4 Al at 2.95 Å, 1 Ce at 3.73 Å
Pd ×8; neighbours 4 Al at 2.54–2.61 Å, 7 Pd at 2.94–3.04 Å, 2 Ce at 2.99 Å
Pd ×2; neighbours 4 Ce at 2.94 Å, 8 Pd at 2.99 Å
Volume 127.3 Å³ per formula unit, formation energy -7.62 eV per formula unit